Relaxed crystal structure (calculated, ±0.03 eV per atom)

### Li2AgF4
Space group P4/mcc (No. 124), 14 atoms in the conventional cell
Cell: a = 6.250 Å, c = 5.579 Å
Li ×4 at 0.0000 0.5000 0.2500; neighbours 4 F at 1.90 Å
Ag ×2 at 0.5000 0.5000 0.5000; neighbours 4 F at 2.04 Å
F ×8 at 0.1866 0.4093 0.0000; neighbours 2 Li at 1.90 Å, 1 Ag at 2.04 Å
Volume 109.0 Å³ per formula unit, formation energy -15.27 eV per formula unit

---

Relaxed crystal structures (±0.7 kcal/mol per atom)

### LiAg2F5
Space group P-1 (No. 2), 64 atoms in the conventional cell
Cell: a = 7.417 Å, b = 10.554 Å, c = 11.966 Å, α = 93.08 °, β = 94.61 °, γ = 105.32 °
Li ×2 at 0.2972 0.6718 0.8705; neighbours 4 F at 1.79–1.90 Å
Li ×2 at 0.1919 0.3805 0.7826; neighbours 5 F at 1.87–2.29 Å
Li ×2 at 0.3841 0.6691 0.3913; neighbours 4 F at 1.82–1.89 Å
Li ×2 at 0.3520 0.1156 0.2617; neighbours 6 F at 1.95–2.13 Å
Ag ×2 at 0.1475 0.8886 0.7293; neighbours 4 F at 1.89–1.93 Å
Ag ×1 at 0.0000 0.5000 0.0000; neighbours 4 F at 2.08 Å
Ag ×2 at 0.1342 0.8602 0.2294; neighbours 6 F at 2.09–2.59 Å
Ag ×1 at 0.5000 0.0000 0.5000; neighbours 4 F at 2.09 Å
Ag ×2 at 0.4300 0.6264 0.6657; neighbours 6 F at 2.06–2.63 Å
Ag ×2 at 0.1922 0.2199 0.5252; neighbours 5 F at 2.07–2.64 Å
Ag ×2 at 0.2401 0.2630 0.0338; neighbours 5 F at 2.06–2.50 Å
Ag ×2 at 0.4070 0.6130 0.1649; neighbours 5 F at 2.03–2.58 Å
Ag ×1 at 0.5000 0.0000 0.0000; neighbours 4 F at 2.10 Å
Ag ×1 at 0.0000 0.5000 0.5000; neighbours 4 F at 2.05–2.12 Å
F ×2 at 0.0786 0.9600 0.5956; neighbours 2 Ag at 1.89–2.64 Å
F ×2 at 0.2243 0.8260 0.8672; neighbours 1 Li at 1.85 Å, 1 Ag at 1.91 Å
F ×2 at 0.2903 0.9801 0.3674; neighbours 1 Li at 1.95 Å, 2 Ag at 2.09 Å
F ×2 at 0.1904 0.5505 0.7440; neighbours 2 Li at 1.88–1.90 Å, 1 Ag at 2.07 Å
F ×2 at 0.0392 0.2678 0.8998; neighbours 1 Li at 2.09 Å, 2 Ag at 2.10 Å
F ×2 at 0.9857 0.3064 0.4605; neighbours 2 Ag at 2.05–2.10 Å
F ×2 at 0.3675 0.8605 0.6681; neighbours 2 Ag at 1.93–2.63 Å, 1 Li at 2.13 Å
F ×2 at 0.2219 0.6615 0.2672; neighbours 1 Li at 1.82 Å, 2 Ag at 2.05–2.41 Å
F ×2 at 0.3495 0.9790 0.1429; neighbours 1 Li at 1.96 Å, 2 Ag at 2.11–2.13 Å
F ×2 at 0.0961 0.2315 0.6820; neighbours 1 Li at 1.87 Å, 2 Ag at 2.07–2.12 Å
F ×2 at 0.2966 0.5580 0.5002; neighbours 1 Li at 1.84 Å, 2 Ag at 2.12–2.14 Å
F ×2 at 0.2582 0.6411 0.0137; neighbours 1 Li at 1.79 Å, 2 Ag at 2.08–2.12 Å
F ×2 at 0.1341 0.4037 0.1153; neighbours 3 Ag at 2.09–2.58 Å
F ×2 at 0.0699 0.0875 0.2050; neighbours 2 Ag at 1.92–2.59 Å, 1 Li at 2.09 Å
F ×2 at 0.5466 0.7260 0.8282; neighbours 2 Li at 1.90–2.04 Å, 2 Ag at 2.16 Å
F ×2 at 0.3761 0.4339 0.9051; neighbours 1 Li at 1.88 Å, 2 Ag at 2.03–2.50 Å
F ×2 at 0.5576 0.8324 0.4238; neighbours 1 Li at 1.86 Å, 2 Ag at 2.10–2.13 Å
F ×2 at 0.3582 0.1367 0.9463; neighbours 2 Ag at 2.06–2.10 Å
F ×2 at 0.5522 0.5951 0.3178; neighbours 2 Li at 1.89–2.29 Å, 2 Ag at 2.09–2.39 Å
F ×2 at 0.3219 0.2534 0.3767; neighbours 1 Li at 2.02 Å, 2 Ag at 2.06–2.09 Å
Volume 112.2 Å³ per formula unit, formation energy -285 kcal/mol

### Li2AgMnF6
Space group P-1 (No. 2), 10 atoms in the conventional cell
Cell: a = 5.084 Å, b = 5.334 Å, c = 5.728 Å, α = 116.25 °, β = 112.64 °, γ = 90.11 °
Li ×2 at 0.6187 0.2412 0.4637; neighbours 5 F at 1.84–2.04 Å
Mn ×1 at 0.0000 0.0000 0.0000; neighbours 6 F at 1.83–2.09 Å
Ag ×1 at 0.5000 0.5000 0.0000; neighbours 4 F at 2.21–2.56 Å
F ×2 at 0.6944 0.6166 0.7669; neighbours 2 Li at 1.89–2.03 Å, 1 Mn at 2.09 Å, 1 Ag at 2.21 Å
F ×2 at 0.7220 0.0956 0.7427; neighbours 1 Mn at 1.87 Å, 2 Li at 1.97–2.04 Å, 1 Ag at 2.56 Å
F ×2 at 0.8290 0.1470 0.2486; neighbours 1 Mn at 1.83 Å, 1 Li at 1.84 Å
Volume 125.8 Å³ per formula unit, formation energy -595 kcal/mol

### Li2AgNiF6
Space group P-1 (No. 2), 10 atoms in the conventional cell
Cell: a = 5.060 Å, b = 5.061 Å, c = 5.612 Å, α = 110.02 °, β = 92.22 °, γ = 119.06 °
Li ×2 at 0.6924 0.3961 0.0778; neighbours 6 F at 1.84–2.32 Å
Ni ×1 at 0.0000 0.0000 0.0000; neighbours 6 F at 1.95–2.02 Å
Ag ×1 at 0.5000 0.0000 0.5000; neighbours 6 F at 2.09–2.49 Å
F ×2 at 0.0903 0.7991 0.2175; neighbours 2 Li at 1.90–2.24 Å, 1 Ni at 2.00 Å, 1 Ag at 2.11 Å
F ×2 at 0.7300 0.1139 0.2153; neighbours 2 Li at 1.92–2.32 Å, 1 Ni at 2.02 Å, 1 Ag at 2.09 Å
F ×2 at 0.3740 0.4410 0.1934; neighbours 2 Li at 1.84–2.05 Å, 1 Ni at 1.95 Å, 1 Ag at 2.49 Å
Volume 114.3 Å³ per formula unit, formation energy -524 kcal/mol